Relaxed crystal structure (computed, machine-learned potential, ±0.03 eV per atom)

MgMn3TeO8
Space group Cm (No. 8), 26 atoms in the conventional cell
Cell: a = 10.516 Å, b = 5.810 Å, c = 6.400 Å, β = 120.94 °
Mg ×2 at 0.0015 0.0000 0.9821; neighbours 6 O at 2.02–2.39 Å
Mn ×4 at 0.2607 0.2446 0.0250; neighbours 6 O at 1.88–2.32 Å
Mn ×2 at 0.4990 0.0000 0.0139; neighbours 6 O at 1.80–2.06 Å
Te ×2 at 0.0218 0.5000 0.5660; neighbours 3 O at 1.92–1.96 Å
O ×2 at 0.2869 0.0000 0.8470; neighbours 3 Mn at 1.91 Å
O ×2 at 0.2277 0.0000 0.1833; neighbours 2 Mn at 1.88 Å, 1 Mg at 2.04 Å
O ×4 at 0.4896 0.2414 0.1824; neighbours 2 Mn at 1.80–2.08 Å, 1 Mg at 2.02 Å
O ×4 at 0.0054 0.7246 0.7710; neighbours 1 Te at 1.92 Å, 2 Mn at 2.06–2.32 Å, 1 Mg at 2.11 Å
O ×2 at 0.2375 0.5000 0.7838; neighbours 1 Te at 1.96 Å, 2 Mn at 2.06 Å, 1 Mg at 2.39 Å
O ×2 at 0.2141 0.5000 0.1672; neighbours 3 Mn at 1.93–1.95 Å
Volume 167.7 Å³ per formula unit, formation energy -23.27 eV per formula unit